Crystal structures (computed, ±0.07 eV/atom)

### SmCuCd
Space group P-62m (No. 189), 9 atoms in the conventional cell
Cell: a = 7.443 Å, c = 3.997 Å
Sm ×3 at 0.4129 0.4129 0.0000; neighbours 5 Cu at 3.01–3.07 Å, 6 Cd at 3.22–3.34 Å, 6 Sm at 3.89–4.00 Å
Cd ×3 at 0.7529 0.7529 0.5000; neighbours 4 Cu at 2.72–2.86 Å, 2 Cd at 3.19 Å, 6 Sm at 3.22–3.34 Å
Cu ×2 at 0.6667 0.3333 0.5000; neighbours 3 Cd at 2.86 Å, 6 Sm at 3.01 Å
Cu ×1 at 0.0000 0.0000 0.0000; neighbours 6 Cd at 2.72 Å, 3 Sm at 3.07 Å
Volume 63.9 Å³ per formula unit, formation energy -0.308 eV/atom

### ThCu2Cd
Space group Fm-3m (No. 225), 16 atoms in the conventional cell
Cell: a = 6.750 Å
Th ×4 at 0.0000 0.5000 0.0000; neighbours 8 Cu at 2.92 Å, 6 Cd at 3.37 Å, 12 Th at 4.77 Å
Cd ×4 at 0.0000 0.0000 0.0000; neighbours 8 Cu at 2.92 Å, 6 Th at 3.37 Å
Cu ×8 at 0.7500 0.2500 0.7500; neighbours 4 Cd at 2.92 Å, 4 Th at 2.92 Å
Volume 76.9 Å³ per formula unit, formation energy -0.196 eV/atom

### Tm2Cu2Cd
Space group P4/mbm (No. 127), 10 atoms in the conventional cell
Cell: a = 7.416 Å, c = 3.645 Å
Tm ×4 at 0.1737 0.6737 0.5000; neighbours 6 Cu at 2.82–2.87 Å, 4 Cd at 3.29 Å, 7 Tm at 3.64–3.88 Å
Cd ×2 at 0.0000 0.0000 0.0000; neighbours 4 Cu at 2.95 Å, 8 Tm at 3.29 Å
Cu ×4 at 0.6208 0.1208 0.0000; neighbours 1 Cu at 2.53 Å, 6 Tm at 2.82–2.87 Å, 2 Cd at 2.95 Å
Volume 100.2 Å³ per formula unit, formation energy -0.318 eV/atom

### Y2Cu2Cd
Space group P4/mbm (No. 127), 10 atoms in the conventional cell
Cell: a = 7.476 Å, c = 3.728 Å
Y ×4 at 0.6762 0.1762 0.5000; neighbours 6 Cu at 2.86–2.92 Å, 4 Cd at 3.33 Å, 7 Y at 3.72–3.90 Å
Cd ×2 at 0.0000 0.0000 0.0000; neighbours 4 Cu at 2.98 Å, 8 Y at 3.33 Å
Cu ×4 at 0.1192 0.6192 0.0000; neighbours 1 Cu at 2.52 Å, 6 Y at 2.86–2.92 Å, 2 Cd at 2.98 Å
Volume 104.2 Å³ per formula unit, formation energy -0.308 eV/atom

### YbCu4Cd
Space group F-43m (No. 216), 24 atoms in the conventional cell
Cell: a = 7.154 Å
Yb ×4 at 0.0000 0.0000 0.0000; neighbours 12 Cu at 2.97 Å, 4 Cd at 3.10 Å
Cd ×4 at 0.7500 0.2500 0.2500; neighbours 12 Cu at 2.96 Å, 4 Yb at 3.10 Å
Cu ×16 at 0.1243 0.8757 0.6243; neighbours 6 Cu at 2.51–2.54 Å, 3 Cd at 2.96 Å, 3 Yb at 2.97 Å
Volume 91.6 Å³ per formula unit, formation energy -0.181 eV/atom

### Yb5Cu2Cd
Space group I4/mcm (No. 140), 32 atoms in the conventional cell
Cell: a = 7.823 Å, c = 14.367 Å
Yb ×4 at 0.5000 0.5000 0.0000; neighbours 4 Cu at 3.13 Å, 8 Yb at 3.54 Å, 2 Cd at 3.59 Å
Yb ×16 at 0.6677 0.1677 0.3601; neighbours 3 Cu at 3.03–3.11 Å, 2 Cd at 3.31 Å, 11 Yb at 3.54–4.12 Å
Cd ×4 at 0.0000 0.0000 0.2500; neighbours 10 Yb at 3.31–3.59 Å
Cu ×8 at 0.6176 0.1176 0.0000; neighbours 1 Cu at 2.60 Å, 8 Yb at 3.03–3.13 Å
Volume 219.8 Å³ per formula unit, formation energy -0.162 eV/atom

### ZrCu2Cd
Space group Fm-3m (No. 225), 16 atoms in the conventional cell
Cell: a = 6.338 Å
Zr ×4 at 0.5000 0.0000 0.0000; neighbours 8 Cu at 2.74 Å, 6 Cd at 3.17 Å
Cd ×4 at 0.5000 0.5000 0.0000; neighbours 8 Cu at 2.74 Å, 6 Zr at 3.17 Å
Cu ×8 at 0.2500 0.7500 0.2500; neighbours 4 Zr at 2.74 Å, 4 Cd at 2.74 Å, 6 Cu at 3.17 Å
Volume 63.6 Å³ per formula unit, formation energy -0.188 eV/atom

### DyCd
Space group Pm-3m (No. 221), 2 atoms in the conventional cell
Cell: a = 3.695 Å
Dy ×1 at 0.0000 0.0000 0.0000; neighbours 8 Cd at 3.20 Å, 6 Dy at 3.70 Å
Cd ×1 at 0.5000 0.5000 0.5000; neighbours 8 Dy at 3.20 Å
Volume 50.5 Å³ per formula unit, formation energy -0.366 eV/atom


Crystal structures (±0.05 eV/atom)

DyCd6
Space group Immm (No. 71), 168 atoms in the conventional cell
Cell: a = 15.321 Å, b = 15.345 Å, c = 15.595 Å
Dy ×8 at 0.2008 0.5000 0.3075; neighbours 17 Cd at 3.28–3.61 Å
Dy ×8 at 0.5000 0.3088 0.8035; neighbours 16 Cd at 3.22–3.58 Å
Dy ×8 at 0.1855 0.2979 0.0000; neighbours 16 Cd at 3.20–3.63 Å
Cd ×16 at 0.3389 0.6608 0.3351; neighbours 7 Cd at 2.89–3.05 Å, 3 Dy at 3.28–3.34 Å
Cd ×8 at 0.4046 0.5000 0.2400; neighbours 7 Cd at 2.71–3.05 Å, 3 Dy at 3.29–3.35 Å
Cd ×8 at 0.0000 0.7772 0.0903; neighbours 6 Cd at 2.82–3.08 Å, 3 Dy at 3.36–3.38 Å
Cd ×8 at 0.2373 0.0943 0.0000; neighbours 8 Cd at 2.89–3.00 Å, 3 Dy at 3.22–3.46 Å
Cd ×8 at 0.1519 0.5000 0.0943; neighbours 9 Cd at 2.78–3.14 Å, 3 Dy at 3.41–3.47 Å
Cd ×8 at 0.0000 0.5945 0.3470; neighbours 9 Cd at 2.79–3.16 Å, 3 Dy at 3.36–3.46 Å
Cd ×8 at 0.4025 0.3436 0.0000; neighbours 9 Cd at 2.79–3.14 Å, 3 Dy at 3.40–3.45 Å
Cd ×4 at 0.0000 0.0000 0.5879; neighbours 9 Cd at 2.74–3.23 Å, 2 Dy at 3.39 Å
Cd ×4 at 0.0000 0.5985 0.0000; neighbours 9 Cd at 3.02–3.35 Å, 2 Dy at 3.26 Å
Cd ×4 at 0.4033 0.0000 0.0000; neighbours 9 Cd at 2.93–3.25 Å, 2 Dy at 3.40 Å
Cd ×16 at 0.2949 0.6229 0.1561; neighbours 7 Cd at 2.84–3.09 Å, 3 Dy at 3.20–3.37 Å
Cd ×16 at 0.8872 0.6601 0.1989; neighbours 8 Cd at 2.89–3.46 Å, 3 Dy at 3.28–3.36 Å
Cd ×16 at 0.3407 0.1973 0.1178; neighbours 7 Cd at 2.90–3.06 Å, 3 Dy at 3.22–3.38 Å
Cd ×4 at 0.3093 0.5000 0.0000; neighbours 10 Cd at 2.79–3.23 Å, 2 Dy at 3.63 Å
Cd ×4 at 0.0000 0.5000 0.1917; neighbours 10 Cd at 2.78–3.35 Å, 2 Dy at 3.57 Å
Cd ×4 at 0.5000 0.1882 0.0000; neighbours 10 Cd at 2.79–3.25 Å, 2 Dy at 3.58 Å
Cd ×8 at 0.4103 0.5000 0.4140; neighbours 7 Cd at 2.68–3.00 Å, 1 Dy at 3.61 Å
Volume 152.8 Å³ per formula unit, formation energy -0.210 eV/atom

DyCdGa
Space group P-62m (No. 189), 9 atoms in the conventional cell
Cell: a = 7.180 Å, c = 4.335 Å
Dy ×3 at 0.4230 0.4230 0.0000; neighbours 5 Ga at 3.04 Å, 6 Cd at 3.20–3.42 Å, 6 Dy at 3.72–4.34 Å
Cd ×3 at 0.7517 0.7517 0.5000; neighbours 4 Ga at 2.75–2.81 Å, 2 Cd at 3.09 Å, 6 Dy at 3.20–3.42 Å
Ga ×2 at 0.6667 0.3333 0.5000; neighbours 3 Cd at 2.75 Å, 6 Dy at 3.05 Å
Ga ×1 at 0.0000 0.0000 0.0000; neighbours 6 Cd at 2.81 Å, 3 Dy at 3.04 Å
Volume 64.5 Å³ per formula unit, formation energy -0.600 eV/atom
Same arrangement of atoms: MgHoGa, LiPrGe, YAgPb, YbMnGe

Dy2CdGe2
Space group P4/mbm (No. 127), 10 atoms in the conventional cell
Cell: a = 7.223 Å, c = 4.162 Å
Dy ×4 at 0.6770 0.1770 0.5000; neighbours 6 Ge at 2.92–3.03 Å, 4 Cd at 3.38 Å, 7 Dy at 3.62–4.16 Å
Cd ×2 at 0.5000 0.5000 0.0000; neighbours 4 Ge at 2.87 Å, 8 Dy at 3.38 Å
Ge ×4 at 0.1226 0.6226 0.0000; neighbours 1 Ge at 2.51 Å, 2 Cd at 2.87 Å, 6 Dy at 2.92–3.03 Å
Volume 108.6 Å³ per formula unit, formation energy -0.816 eV/atom
Same arrangement of atoms: MgY2Si2, MgTb2Ge2, MgGd2Si2, Y2InGe2